## Crystal structures (computed, ±0.05 eV per atom)

Ca3AsN
Space group Pm-3m (No. 221), 5 atoms in the conventional cell
Cell: a = 4.734 Å
Ca ×3 at 0.0000 0.0000 0.5000
As ×1 at 0.5000 0.5000 0.5000
N ×1 at 0.0000 0.0000 0.0000
Volume 106.1 Å³ per formula unit, formation energy -6.00 eV per formula unit
Same arrangement of atoms: RbNiO3, PrHfO3, Na3BrO, EuIrO3

---

Cs2KSbF6
Space group Fm-3m (No. 225), 40 atoms in the conventional cell
Cell: a = 9.413 Å
Cs ×8 at 0.2500 0.2500 0.7500
K ×4 at 0.5000 0.0000 0.0000
Sb ×4 at 0.5000 0.5000 0.0000
F ×24 at 0.2316 0.5000 0.5000
Volume 208.5 Å³ per formula unit, formation energy -27.62 eV per formula unit
Same arrangement of atoms: Rb2NaTlI6, Rb2LiYF6, Rb2LiYbCl6, Rb2CuCeBr6

---

MgFeSbO4
Space group P-1 (No. 2), 7 atoms in the conventional cell
Cell: a = 3.139 Å, b = 5.146 Å, c = 5.271 Å, α = 92.48 °, β = 90.88 °, γ = 94.99 °
Mg ×1 at 0.0000 0.0000 0.0000
Fe ×1 at 0.0000 0.5000 0.0000
Sb ×1 at 0.5000 0.0000 0.5000
O ×2 at 0.5299 0.2343 0.8570
O ×2 at 0.0226 0.2050 0.3311
Volume 84.7 Å³ per formula unit, formation energy -11.56 eV per formula unit

---

Li4Co2MnO7
Space group P1 (No. 1), 28 atoms in the conventional cell
Cell: a = 4.855 Å, b = 4.954 Å, c = 9.773 Å, α = 100.40 °, β = 99.47 °, γ = 99.53 °
Li ×1 at 0.2897 0.5691 0.0818
Li ×1 at 0.4138 0.8602 0.3553
Li ×1 at 0.8688 0.7168 0.2223
Li ×1 at 0.0087 0.0047 0.4935
Li ×1 at 0.5689 0.1396 0.6391
Li ×1 at 0.1433 0.2864 0.7811
Li ×1 at 0.7120 0.4258 0.9283
Li ×1 at 0.1436 0.2888 0.2881
Mn ×1 at 0.0018 0.0026 0.0043
Mn ×1 at 0.7116 0.4257 0.4243
Co ×1 at 0.2853 0.5718 0.5706
Co ×1 at 0.4278 0.8559 0.8564
Co ×1 at 0.5723 0.1430 0.1443
Co ×1 at 0.8565 0.7134 0.7133
O ×1 at 0.0728 0.6673 0.8867
O ×1 at 0.2149 0.9360 0.1653
O ×1 at 0.6479 0.8099 0.0306
O ×1 at 0.7659 0.0923 0.3201
O ×1 at 0.3743 0.2431 0.4695
O ×1 at 0.9322 0.3827 0.6028
O ×1 at 0.5033 0.5293 0.7466
O ×1 at 0.5206 0.4824 0.2538
O ×1 at 0.6388 0.7601 0.5406
O ×1 at 0.0626 0.6340 0.4043
O ×1 at 0.2112 0.9016 0.6851
O ×1 at 0.7832 0.0437 0.8245
O ×1 at 0.3512 0.1880 0.9679
O ×1 at 0.9169 0.3259 0.0995
Volume 111.7 Å³ per formula unit, formation energy -27.20 eV per formula unit

---

LiMgP
Space group F-43m (No. 216), 12 atoms in the conventional cell
Cell: a = 5.968 Å
Li ×4 at 0.0000 0.0000 0.5000
Mg ×4 at 0.2500 0.7500 0.7500
P ×4 at 0.5000 0.0000 0.5000
Volume 53.2 Å³ per formula unit, formation energy -1.60 eV per formula unit
Same arrangement of atoms: NaAgO, NdOF, PbTaBr, LaOF

---

Ni20Al3B6
Space group Fm-3m (No. 225), 116 atoms in the conventional cell
Cell: a = 10.434 Å
Al ×4 at 0.0000 0.5000 0.0000
Al ×8 at 0.2500 0.2500 0.2500
Ni ×48 at 0.0000 0.3308 0.1692
Ni ×32 at 0.8825 0.1175 0.8825
B ×24 at 0.0000 0.2261 0.0000
Volume 283.9 Å³ per formula unit, formation energy -11.22 eV per formula unit
Same arrangement of atoms: Ni20Ga3B6, Fe3Ni20B6, Co20Al3B6

---

Dy5Ru2
Space group C2/c (No. 15), 28 atoms in the conventional cell
Cell: a = 15.647 Å, b = 6.251 Å, c = 7.199 Å, β = 97.03 °
Dy ×8 at 0.5926 0.3858 0.4168
Dy ×8 at 0.7825 0.5793 0.6851
Dy ×4 at 0.0000 0.4172 0.2500
Ru ×8 at 0.8891 0.7102 0.4216
Volume 174.7 Å³ per formula unit, formation energy -2.22 eV per formula unit

---

Yb2Al3Ga
Space group R-3m (No. 166), 18 atoms in the conventional cell
Cell: a = 5.514 Å, c = 13.701 Å
Yb ×6 at 0.3333 0.6667 0.5418
Al ×9 at 0.6667 0.8333 0.3333
Ga ×3 at 0.0000 0.0000 0.5000
Volume 120.3 Å³ per formula unit, formation energy -2.66 eV per formula unit
Same arrangement of atoms: Eu2Al3Ga, Sm2Fe3Ru, Er2Al3Ga, Nd2Ru3Pd